Mixtures of solids and their lowest-energy products at 0 K (computed, from a machine-learned potential)

CaO + Bi: no products of lower energy found

3 Sb2O5 + 10 Y ⟶ 6 Sb + 5 Y2O3
Formation energies (kJ/mol): Sb2O5 -1018.1; Y 0.0; Sb 0.0; Y2O3 -1923.9.
ΔE = 6×(0.0) + 5×(-1923.9) − 3×(-1018.1) − 10×(0.0) ≈ -6565 ± 60 kJ/mol

Sm2Te3 + Mn ⟶ MnTe + 2 SmTe
Formation energies (kJ/mol): Sm2Te3 -811; Mn 0; MnTe -114; SmTe -365.
ΔE = 1×(-114) + 2×(-365) − 1×(-811) − 1×(0) = -33 ± 20 kJ/mol

* * *

2 InF3 + 3 Eu → 2 In + 3 EuF2   -15.49 ± 0.2 eV
2 LuBr3 + 3 Ho → 2 Lu + 3 HoBr2   -0.76 ± 0.2 eV
UCl6 + LaCl3: no products of lower energy found
ErF3 + CsF: no products of lower energy found
LuN + In: no products of lower energy found
WO3 + Hg: no products of lower energy found

* * *

MgBr2 + Hf: no products of lower energy found
AcBr3 + BBr3: no products of lower energy found
3 CoS + 2 Gd ⟶ 3 Co + Gd2S3   -9.41 ± 0.3 eV
TlF3 + CeF4: no products of lower energy found
2 RuF3 + 3 Mn ⟶ 2 Ru + 3 MnF2   -13.71 ± 0.2 eV
3 Nb2O5 + 10 Pm ⟶ 6 Nb + 5 Pm2O3   -35.40 ± 0.6 eV
Au2O3 + 2 Nd ⟶ 2 Au + Nd2O3   -18.41 ± 0.14 eV
ThS2 + PtS2: no products of lower energy found
Y2Te3 + 6 Li ⟶ 2 Y + 3 Li2Te   -2.40 ± 0.4 eV
YbF3 + GaF3: no products of lower energy found

* * *

NiF2 + SmF3: no products of lower energy found

Np2S5 + ReS2: no products of lower energy found

DyN + Si3N4: no products of lower energy found

Er2Se3 + CuSe ⟶ ErSe2 + CuErSe2
Formation energies (kJ/mol): Er2Se3 -1042.34; CuSe -41.81; ErSe2 -524.97; CuErSe2 -564.65.
ΔE = 1×(-524.97) + 1×(-564.65) − 1×(-1042.34) − 1×(-41.81) ≈ -5 ± 20 kJ/mol

* * *

GeF4 + 2 KF -> K2GeF6
Formation energies (eV): GeF4 -12.81; KF -5.89; K2GeF6 -27.14.
ΔE = 1×(-27.14) − 1×(-12.81) − 2×(-5.89) = -2.55 ± 0.07 eV

GdBr3 + Fe: no products of lower energy found

BiI3 + TaI5: no products of lower energy found

KI + TaI5: no products of lower energy found

Lu2Te3 + Ce2Te3: no products of lower energy found

NdN + Mg: no products of lower energy found

TbCl3 + FeCl2: no products of lower energy found

MgBr2 + SiBr4: no products of lower energy found

* * *

Eu2S3 + Be = BeS + 2 EuS
Formation energies (kJ/mol): Eu2S3 -971; Be 0; BeS -258; EuS -478.
ΔE = 1×(-258) + 2×(-478) − 1×(-971) − 1×(0) = -243 ± 20 kJ/mol

Yb2O3 + Pu: no products of lower energy found

H2S + Ba = H2 + BaS
Formation energies (kJ/mol): H2S -55; Ba 0; H2 0; BaS -473.
ΔE = 1×(0) + 1×(-473) − 1×(-55) − 1×(0) = -418 ± 20 kJ/mol